M2HgBiCl6, M = K, Rb and Cs, space group Fm-3m (No. 225) (calculated, from a machine-learned potential, ±3 kJ/mol per atom)

| compound | a (Å) | formation energy (kJ/mol) |
| --- | --- | --- |
| K2HgBiCl6 | 10.805 | -1252 |
| Rb2HgBiCl6 | 10.824 | -1309 |
| Cs2HgBiCl6 | 10.870 | -1382 |